# Relaxed crystal structure (computed, from a machine-learned potential, ±0.6 kJ/mol per atom)

### Na
Space group P1 (No. 1), 8 atoms in the conventional cell
Cell: a = 7.253 Å, b = 7.255 Å, c = 7.257 Å, α = 109.41 °, β = 109.48 °, γ = 109.49 °
Na ×1 at 0.5021 0.4995 0.9999; neighbours 8 Na at 3.62 Å
Na ×1 at 0.4993 0.0023 0.4997; neighbours 8 Na at 3.62 Å
Na ×1 at 0.4981 0.9975 0.9987; neighbours 8 Na at 3.62 Å
Na ×1 at 0.5011 0.5030 0.5009; neighbours 8 Na at 3.62 Å
Na ×1 at 0.9986 0.4986 0.4968; neighbours 8 Na at 3.62–3.64 Å
Na ×1 at 0.0014 0.4988 0.9992; neighbours 8 Na at 3.62–3.64 Å
Na ×1 at 0.9992 0.0002 0.5021; neighbours 8 Na at 3.63 Å
Na ×1 at 0.0002 0.0002 0.0028; neighbours 8 Na at 3.62 Å
Volume 36.8 Å³ per formula unit, formation energy 0 kJ/mol